Relaxed crystal structures (computed, ±0.05 eV/atom)

### Yb3Ta
Space group I4/mmm (No. 139), 8 atoms in the conventional cell
Cell: a = 4.702 Å, c = 9.247 Å
Yb ×4 at 0.0000 0.5000 0.2500; neighbours 10 Yb at 3.30–4.62 Å, 4 Ta at 3.30 Å
Yb ×2 at 0.0000 0.0000 0.5000; neighbours 8 Yb at 3.30 Å, 4 Ta at 3.32 Å
Ta ×2 at 0.5000 0.5000 0.5000; neighbours 12 Yb at 3.30–3.32 Å
Volume 102.2 Å³ per formula unit, formation energy 0.562 eV/atom

### Li2Ni2SbO6
Space group C222_1 (No. 20), 44 atoms in the conventional cell
Cell: a = 5.186 Å, b = 8.780 Å, c = 9.893 Å
Li ×4 at 0.3861 0.5000 0.0000; neighbours 4 O at 1.93–2.09 Å
Li ×4 at 0.3855 0.0000 0.0000; neighbours 4 O at 2.04 Å
Ni ×4 at 0.5000 0.4255 0.7500; neighbours 6 O at 1.89–2.13 Å
Ni ×4 at 0.5000 0.9042 0.2500; neighbours 6 O at 2.03–2.13 Å
Sb ×4 at 0.5000 0.2370 0.2500; neighbours 6 O at 1.97–2.02 Å
O ×8 at 0.3571 0.4153 0.3557; neighbours 2 Ni at 1.90–2.13 Å, 1 Sb at 2.02 Å, 2 Li at 2.04–2.09 Å
O ×8 at 0.6509 0.0755 0.1360; neighbours 2 Li at 1.93–2.04 Å, 1 Sb at 1.97 Å, 2 Ni at 2.04–2.13 Å
O ×8 at 0.1685 0.7713 0.8493; neighbours 2 Ni at 1.89–2.03 Å, 1 Sb at 1.98 Å
Volume 112.6 Å³ per formula unit, formation energy -1.637 eV/atom

### LiLuGe
Space group P-62m (No. 189), 9 atoms in the conventional cell
Cell: a = 6.883 Å, c = 4.151 Å
Li ×3 at 0.2330 0.0000 0.0000; neighbours 4 Ge at 2.62–2.71 Å, 2 Li at 2.78 Å, 6 Lu at 3.14–3.28 Å
Lu ×3 at 0.5750 0.0000 0.5000; neighbours 5 Ge at 2.92 Å, 6 Li at 3.14–3.28 Å, 6 Lu at 3.56–4.15 Å
Ge ×2 at 0.3333 0.6667 0.0000; neighbours 3 Li at 2.71 Å, 6 Lu at 2.92 Å
Ge ×1 at 0.0000 0.0000 0.5000; neighbours 6 Li at 2.62 Å, 3 Lu at 2.93 Å
Volume 56.8 Å³ per formula unit, formation energy -0.759 eV/atom

### BaTm2S4
Space group Pnma (No. 62), 28 atoms in the conventional cell
Cell: a = 12.092 Å, b = 3.992 Å, c = 14.321 Å
Ba ×4 at 0.7581 0.7500 0.3387; neighbours 8 S at 3.16–3.33 Å
Tm ×4 at 0.4336 0.7500 0.3905; neighbours 6 S at 2.67–2.73 Å
Tm ×4 at 0.4202 0.7500 0.8981; neighbours 6 S at 2.68–2.73 Å
S ×4 at 0.2066 0.7500 0.8376; neighbours 3 Tm at 2.72 Å, 2 Ba at 3.25 Å
S ×4 at 0.1233 0.7500 0.5226; neighbours 3 Tm at 2.71–2.73 Å, 2 Ba at 3.16 Å
S ×4 at 0.0231 0.7500 0.2831; neighbours 3 Tm at 2.68–2.71 Å, 2 Ba at 3.30–3.33 Å
S ×4 at 0.4185 0.7500 0.5762; neighbours 3 Tm at 2.67–2.72 Å, 2 Ba at 3.17 Å
Volume 172.8 Å³ per formula unit, formation energy -2.483 eV/atom

### TlNbWO6
Space group Cc (No. 9), 36 atoms in the conventional cell
Cell: a = 10.340 Å, b = 10.252 Å, c = 7.300 Å, β = 133.65 °
Nb ×4 at 0.5041 0.9806 0.0131; neighbours 6 O at 1.84–2.16 Å
Tl ×4 at 0.4023 0.3603 0.6382; neighbours 3 O at 2.68–2.93 Å
W ×4 at 0.7334 0.2539 0.4673; neighbours 6 O at 1.77–2.21 Å
O ×4 at 0.5127 0.3154 0.2590; neighbours 2 W at 1.77–2.21 Å
O ×4 at 0.5248 0.9338 0.2828; neighbours 2 Nb at 1.89–2.03 Å, 1 Tl at 2.93 Å
O ×4 at 0.3283 0.1339 0.2680; neighbours 1 Nb at 1.84 Å, 1 W at 2.03 Å
O ×4 at 0.7056 0.1253 0.2733; neighbours 1 W at 1.81 Å, 1 Nb at 2.16 Å, 1 Tl at 2.81 Å
O ×4 at 0.3346 0.1262 0.9102; neighbours 1 W at 1.84 Å, 1 Nb at 2.01 Å
O ×4 at 0.7042 0.1306 0.6386; neighbours 1 W at 1.94 Å, 1 Nb at 1.95 Å, 1 Tl at 2.68 Å
Volume 140.0 Å³ per formula unit, formation energy -2.269 eV/atom

### MnOF
Space group Cmmm (No. 65), 12 atoms in the conventional cell
Cell: a = 6.134 Å, b = 7.151 Å, c = 2.982 Å
Mn ×2 at 0.0000 0.0000 0.5000; neighbours 4 O at 1.92 Å, 2 F at 2.23 Å
Mn ×2 at 0.0000 0.5000 0.0000; neighbours 2 O at 1.86 Å, 4 F at 2.01 Å
O ×4 at 0.8025 0.0000 0.0000; neighbours 3 Mn at 1.86–1.92 Å
F ×4 at 0.0000 0.3120 0.5000; neighbours 3 Mn at 2.01–2.23 Å
Volume 32.7 Å³ per formula unit, formation energy -2.368 eV/atom

### Li7Sc9FeSi20O60
Space group P1 (No. 1), 97 atoms in the conventional cell
Cell: a = 8.892 Å, b = 11.006 Å, c = 12.588 Å, α = 105.28 °, β = 90.04 °, γ = 113.79 °
Li: neighbours 4 O at 2.00–2.16 Å
Sc: neighbours 6 O at 1.94–2.35 Å
Fe: neighbours 6 O at 1.76–2.04 Å
Si: neighbours 4 O at 1.58–1.69 Å
O: neighbours 1 to 2 Si at 1.58–1.69 Å, 0 to 2 Sc at 1.94–2.35 Å, 0 to 1 Li at 2.00–2.16 Å, 0 to 1 Fe at 1.76–2.04 Å
Volume 1079.3 Å³ per formula unit, formation energy -3.178 eV/atom

### K2PtH6P4O11
Space group P4/mbm (No. 127), 96 atoms in the conventional cell
Cell: a = 13.181 Å, c = 7.945 Å
K ×4 at 0.2768 0.2232 0.0000; neighbours 8 O at 2.79 Å
K ×4 at 0.3826 0.1174 0.5000; neighbours 8 O at 2.77–3.23 Å
P ×16 at 0.1301 0.1180 0.6870; neighbours 3 O at 1.51–1.63 Å
H ×16 at 0.0317 0.2328 0.7847; neighbours 1 O at 1.00 Å
H ×8 at 0.3695 0.8695 0.4053; neighbours 1 O at 0.97 Å
Pt ×4 at 0.0000 0.0000 0.6856; neighbours 1 Pt at 2.95 Å
O ×8 at 0.1426 0.1668 0.5000; neighbours 2 P at 1.63 Å, 1 K at 3.23 Å
O ×16 at 0.1062 0.2174 0.7912; neighbours 1 H at 1.00 Å, 1 P at 1.58 Å, 1 K at 2.79 Å
O ×16 at 0.2346 0.0847 0.7419; neighbours 1 P at 1.51 Å, 2 K at 2.77–2.80 Å
O ×4 at 0.4020 0.9020 0.5000; neighbours 2 H at 0.97 Å, 2 K at 2.85 Å
Volume 345.1 Å³ per formula unit, formation energy -1.770 eV/atom

Relaxed crystal structures (±3 kJ/mol per atom)

### YbBi2Te4
Space group Fdd2 (No. 43), 56 atoms in the conventional cell
Cell: a = 13.606 Å, b = 13.956 Å, c = 10.167 Å
Yb ×8 at 0.5000 0.5000 0.0507; neighbours 6 Te at 3.03–3.17 Å, 2 Bi at 4.13 Å
Bi ×16 at 0.3731 0.8773 0.1285; neighbours 6 Te at 2.97–3.36 Å, 1 Yb at 4.13 Å
Te ×16 at 0.6432 0.8337 0.5531; neighbours 2 Yb at 3.03–3.17 Å, 3 Bi at 3.05–3.36 Å
Te ×16 at 0.4028 0.6107 0.6678; neighbours 3 Bi at 2.97–3.31 Å, 1 Yb at 3.15 Å
Volume 241.3 Å³ per formula unit, formation energy -372 kJ/mol

### K2CuSbI6
Space group Fm-3m (No. 225), 40 atoms in the conventional cell
Cell: a = 11.530 Å
K ×8 at 0.7500 0.2500 0.7500; neighbours 12 I at 4.08 Å
Cu ×4 at 0.5000 0.5000 0.0000; neighbours 6 I at 2.80 Å
Sb ×4 at 0.0000 0.5000 0.0000; neighbours 6 I at 2.97 Å
I ×24 at 0.7574 0.0000 0.0000; neighbours 1 Cu at 2.80 Å, 1 Sb at 2.97 Å, 4 K at 4.08 Å
Volume 383.2 Å³ per formula unit, formation energy -757 kJ/mol

### Na2MnO3
Space group Fddd (No. 70), 96 atoms in the conventional cell, origin choice 2
Cell: a = 6.295 Å, b = 8.651 Å, c = 17.823 Å
Na ×16 at 0.6250 0.1250 0.8693; neighbours 6 O at 2.19–2.33 Å
Na ×16 at 0.8750 0.8750 0.7977; neighbours 6 O at 2.23–2.40 Å
Mn ×16 at 0.3750 0.8750 0.7908; neighbours 6 O at 1.94–1.96 Å
O ×32 at 0.8528 0.6006 0.7816; neighbours 2 Mn at 1.94–1.96 Å, 4 Na at 2.23–2.40 Å
O ×16 at 0.8206 0.6250 0.6250; neighbours 2 Mn at 1.94 Å, 4 Na at 2.19–2.36 Å
Volume 60.7 Å³ per formula unit, formation energy -1117 kJ/mol

Crystal structures of MgYbTiO3 (±7 meV/atom)

A) Cm, 91.1 Å³ per formula unit, relative energy 0 meV/atom; a = 14.168 Å, b = 3.304 Å, c = 3.890 Å, β = 90.2 °
   Yb (0.693, 0.500, 0.998): 6 O at 2.58–2.82 Å
   Mg (0.968, 0.500, 0.002): 4 O at 2.07–2.31 Å
   Ti (0.848, 0.000, 0.500): 5 O at 1.85–1.95 Å
   O (0.919, 0.500, 0.501): 2 Ti at 1.93 Å, 2 Mg at 2.07 Å
   O (0.718, 0.000, 0.499): 1 Ti at 1.85 Å, 4 Yb at 2.58 Å
   O (0.854, 0.000, 0.000): 2 Ti at 1.95 Å, 2 Mg at 2.31 Å, 2 Yb at 2.82 Å

B) Cm, 75.8 Å³ per formula unit, relative energy 236 meV/atom; a = 6.525 Å, b = 5.574 Å, c = 4.253 Å, β = 101.3 °
   Yb (0.882, 0.000, 0.109): 9 O at 2.28–3.07 Å
   Mg (0.230, 0.000, 0.767): 3 O at 1.94 Å
   Ti (0.537, 0.000, 0.461): 6 O at 2.08–2.20 Å
   O (0.279, 0.750, 0.472): 1 Mg at 1.94 Å, 2 Ti at 2.09–2.20 Å, 3 Yb at 2.28–3.07 Å
   O (0.526, 0.000, 0.970): 1 Mg at 1.95 Å, 2 Ti at 2.08–2.18 Å, 3 Yb at 2.28–3.04 Å

Crystal structures of YbTiO3 (±3 kJ/mol)

A) Pm-3m, 56.8 Å³ per formula unit, relative energy 0.0 kJ/mol; a = 3.844 Å
   Yb (0.500, 0.500, 0.500): 12 O at 2.72 Å
   Ti (0.000, 0.000, 0.000): 6 O at 1.92 Å
   O (0.000, 0.000, 0.500): 2 Ti at 1.92 Å, 4 Yb at 2.72 Å
B) R-3, 60.6 Å³ per formula unit, relative energy 19.3 kJ/mol; a = 5.433 Å, c = 14.216 Å
   Yb (0.667, 0.333, 0.694): 6 O at 2.16–2.30 Å
   Ti (0.333, 0.667, 0.818): 6 O at 2.05–2.11 Å
   O (0.018, 0.308, 0.755): 2 Ti at 2.05–2.11 Å, 2 Yb at 2.16–2.30 Å

Relaxed crystal structure (±1.2 kcal/mol per atom)

YbCdTl2
Space group Fm-3m (No. 225), 16 atoms in the conventional cell
Cell: a = 7.377 Å
Yb ×4 at 0.0000 0.5000 0.5000; neighbours 8 Tl at 3.19 Å, 6 Cd at 3.69 Å
Tl ×8 at 0.2500 0.7500 0.2500; neighbours 4 Cd at 3.19 Å, 4 Yb at 3.19 Å
Cd ×4 at 0.0000 0.0000 0.5000; neighbours 8 Tl at 3.19 Å, 6 Yb at 3.69 Å
Volume 100.4 Å³ per formula unit, formation energy -27 kcal/mol
Same arrangement of atoms: NaLaHg2, Be2CoIr, Mg2PmGd